Polymorphs of LiMn3OF5 (calculated, ±1.5 kcal/mol)

1) Cc, 122.6 Å³ per formula unit, relative energy 1.1 kcal/mol; a = 13.960 Å, b = 9.870 Å, c = 9.944 Å, β = 134.3 °
   Li: 1 O at 1.94 Å, 4 F at 1.98–2.36 Å
   Mn: 1 O at 1.97–2.02 Å, 5 F at 2.10–2.27 Å
   O: 1 Li at 1.94 Å, 3 Mn at 1.97–2.02 Å
   F: 0 to 1 Li at 1.98–2.36 Å, 3 Mn at 2.10–2.27 Å

2) P1, 118.7 Å³ per formula unit, relative energy 0.0 kcal/mol; a = 6.172 Å, b = 6.212 Å, c = 6.213 Å, α = 92.6 °, β = 92.6 °, γ = 92.5 °
   Li: 5 F at 1.95–2.21 Å, 1 O at 1.96 Å
   Mn: 1 O at 1.98–2.04 Å, 5 F at 2.09–2.33 Å
   O: 1 Li at 1.96 Å, 3 Mn at 1.98–2.04 Å
   F: 3 Mn at 2.09–2.33 Å, 1 Li at 1.95–2.21 Å

---

Crystal structures (±5 kJ/mol per atom)

### Li3MnF5
Space group Pmmn (No. 59), 18 atoms in the conventional cell, origin choice 2
Cell: a = 6.384 Å, b = 6.568 Å, c = 5.220 Å
Li ×2 at 0.7500 0.7500 0.6189
Li ×4 at 0.4603 0.2500 0.8208
Mn ×2 at 0.2500 0.7500 0.6725
F ×4 at 0.7500 0.9335 0.3331
F ×4 at 0.5344 0.7500 0.8354
F ×2 at 0.7500 0.2500 0.7214
Volume 109.4 Å³ per formula unit, formation energy -2628 kJ/mol

### CuFeH4S2O13
Space group P-1 (No. 2), 42 atoms in the conventional cell
Cell: a = 7.124 Å, b = 7.203 Å, c = 9.988 Å, α = 75.23 °, β = 87.12 °, γ = 88.10 °
Fe ×1 at 0.5000 0.0000 0.0000
Fe ×1 at 0.0000 0.0000 0.0000
Cu ×2 at 0.2423 0.6316 0.6716
H ×2 at 0.2478 0.2454 0.9347
H ×2 at 0.4430 0.3909 0.2710
H ×2 at 0.9137 0.5326 0.7494
H ×2 at 0.3308 0.9477 0.5788
S ×2 at 0.2556 0.6219 0.0039
S ×2 at 0.2338 0.9131 0.2888
O ×2 at 0.2611 0.5083 0.9023
O ×2 at 0.4225 0.7443 0.9813
O ×2 at 0.9172 0.2552 0.0155
O ×2 at 0.2504 0.4989 0.1462
O ×2 at 0.4082 0.9210 0.2062
O ×2 at 0.9317 0.0654 0.7934
O ×2 at 0.2282 0.7355 0.4036
O ×2 at 0.2279 0.0478 0.3794
O ×2 at 0.2512 0.1056 0.9515
O ×2 at 0.1225 0.4188 0.6593
O ×2 at 0.5019 0.3629 0.3612
O ×2 at 0.9914 0.5674 0.6565
O ×2 at 0.3240 0.8692 0.6741
Volume 247.4 Å³ per formula unit, formation energy -1918 kJ/mol

### LiBa8Ta7O24
Space group P3m1 (No. 156), 40 atoms in the conventional cell
Cell: a = 5.809 Å, c = 18.889 Å
Ba ×1 at 0.6667 0.3333 0.2501
Ba ×1 at 0.6667 0.3333 0.8541
Ba ×1 at 0.3333 0.6667 0.9962
Ba ×1 at 0.3333 0.6667 0.5008
Ba ×1 at 0.6667 0.3333 0.6325
Ba ×1 at 0.0000 0.0000 0.1339
Ba ×1 at 0.0000 0.0000 0.7512
Ba ×1 at 0.0000 0.0000 0.3648
Li ×1 at 0.3333 0.6667 0.8334
Ta ×1 at 0.6667 0.3333 0.0606
Ta ×1 at 0.3333 0.6667 0.1832
Ta ×1 at 0.3333 0.6667 0.3181
Ta ×1 at 0.3333 0.6667 0.6894
Ta ×1 at 0.6667 0.3333 0.4389
Ta ×1 at 0.0000 0.0000 0.5593
Ta ×1 at 0.0000 0.0000 0.9346
O ×3 at 0.4925 0.5075 0.7427
O ×3 at 0.3336 0.1668 0.0053
O ×3 at 0.3309 0.1655 0.4988
O ×3 at 0.5041 0.4959 0.1242
O ×3 at 0.5027 0.4973 0.3764
O ×3 at 0.6576 0.8288 0.2493
O ×3 at 0.6684 0.8342 0.6202
O ×3 at 0.6799 0.8400 0.8827
Volume 552.0 Å³ per formula unit, formation energy -12411 kJ/mol

### AlSi3O8
Space group P-1 (No. 2), 24 atoms in the conventional cell
Cell: a = 7.241 Å, b = 7.478 Å, c = 7.912 Å, α = 75.58 °, β = 75.29 °, γ = 65.63 °
Al ×2 at 0.8923 0.6410 0.8778
Si ×2 at 0.9562 0.0199 0.6493
Si ×2 at 0.3290 0.3643 0.7164
Si ×2 at 0.2639 0.5530 0.3330
O ×2 at 0.4857 0.5739 0.2849
O ×2 at 0.0890 0.7720 0.2925
O ×2 at 0.4115 0.1183 0.7568
O ×2 at 0.9232 0.8614 0.8162
O ×2 at 0.7416 0.5909 0.7799
O ×2 at 0.8246 0.0604 0.4895
O ×2 at 0.2235 0.4700 0.5443
O ×2 at 0.1436 0.4349 0.8837
Volume 186.2 Å³ per formula unit, formation energy -3288 kJ/mol

### ZrNi2Al
Space group P4/mmm (No. 123), 4 atoms in the conventional cell
Cell: a = 2.912 Å, c = 6.581 Å
Zr ×1 at 0.5000 0.5000 0.5000
Al ×1 at 0.5000 0.5000 0.0000
Ni ×2 at 0.0000 0.0000 0.2124
Volume 55.8 Å³ per formula unit, formation energy -190 kJ/mol

### FeP2O7
Space group C2/c (No. 15), 80 atoms in the conventional cell
Cell: a = 11.340 Å, b = 11.953 Å, c = 9.285 Å, β = 124.82 °
Fe ×4 at 0.7500 0.7500 0.0000
Fe ×4 at 0.0000 0.0796 0.7500
P ×8 at 0.0582 0.3085 0.5952
P ×8 at 0.2868 0.5230 0.3390
O ×8 at 0.1173 0.2222 0.7429
O ×8 at 0.9060 0.3429 0.5191
O ×8 at 0.0461 0.2574 0.4327
O ×8 at 0.1606 0.4094 0.6661
O ×8 at 0.5979 0.4835 0.6966
O ×8 at 0.2318 0.4213 0.3659
O ×8 at 0.3418 0.6128 0.4901
Volume 129.1 Å³ per formula unit, formation energy -1856 kJ/mol

---

Lowest-energy products of mixtures of solids, 0 K

3 MnF4 + 4 Ce → 3 Mn + 4 CeF3
Formation energies (eV): MnF4 -11.4905; Ce 0.0000; Mn 0.0000; CeF3 -17.7235.
ΔE = 3×(0.0000) + 4×(-17.7235) − 3×(-11.4905) − 4×(0.0000) ≈ -36.42 ± 0.4 eV

3 RuF4 + 4 In → 3 Ru + 4 InF3
Formation energies (eV): RuF4 -8.2302; In 0.0000; Ru 0.0000; InF3 -10.9938.
ΔE = 3×(0.0000) + 4×(-10.9938) − 3×(-8.2302) − 4×(0.0000) ≈ -19.28 ± 0.4 eV

TbI3 + PmI3: no products of lower energy found

3 PtI4 + 4 Lu → 3 Pt + 4 LuI3
Formation energies (eV): PtI4 -0.633; Lu 0.000; Pt 0.000; LuI3 -5.780.
ΔE = 3×(0.000) + 4×(-5.780) − 3×(-0.633) − 4×(0.000) ≈ -21.22 ± 0.4 eV

---

Polymorphs of MgMn6O7F5 (±12 kJ/mol)

A) P1, 211.5 Å³ per formula unit, energy above the lowest 181.8 kJ/mol; a = 4.816 Å, b = 4.930 Å, c = 8.982 Å, α = 89.9 °, β = 89.8 °, γ = 82.7 °
   Mg: 2 F at 1.90 Å, 4 O at 1.99–2.10 Å
   Mn: 3 to 4 O at 1.78–2.34 Å, 2 to 3 F at 2.00–2.40 Å, 0 to 1 Mn at 2.79 Å
   O: 3 Mn at 1.78–2.34 Å, 0 to 1 Mg at 1.99–2.10 Å
   F: 3 Mn at 2.00–2.40 Å, 0 to 1 Mg at 1.90 Å

B) P1, 219.4 Å³ per formula unit, energy above the lowest 172.3 kJ/mol; a = 5.068 Å, b = 5.824 Å, c = 7.657 Å, α = 79.4 °, β = 84.9 °, γ = 81.8 °
   Mg: 2 F at 1.92–2.07 Å, 4 O at 1.99–2.09 Å
   Mn: 2 to 4 O at 1.79–2.25 Å, 1 to 4 F at 1.95–2.52 Å
   O: 2 to 3 Mn at 1.79–2.25 Å, 0 to 1 Mg at 1.99–2.09 Å
   F: 2 to 3 Mn at 1.95–2.52 Å, 0 to 1 Mg at 1.92–2.07 Å

C) P1, 213.6 Å³ per formula unit, energy above the lowest 0.0 kJ/mol; a = 5.696 Å, b = 5.857 Å, c = 7.623 Å, α = 106.5 °, β = 98.3 °, γ = 113.6 °
   Mg: 4 F at 1.95–1.99 Å, 2 O at 1.98–1.99 Å
   Mn: 2 to 5 O at 1.82–2.15 Å, 0 to 4 F at 1.97–2.50 Å
   O: 3 Mn at 1.82–2.15 Å, 0 to 1 Mg at 1.98–1.99 Å
   F: 2 to 3 Mn at 1.97–2.50 Å, 0 to 1 Mg at 1.95–1.99 Å

D) P1, 212.7 Å³ per formula unit, energy above the lowest 71.6 kJ/mol; a = 5.582 Å, b = 5.747 Å, c = 7.851 Å, α = 97.5 °, β = 108.6 °, γ = 111.7 °
   Mg: 4 O at 1.96–2.08 Å, 2 F at 1.98–2.07 Å
   Mn: 2 to 4 O at 1.81–2.18 Å, 1 to 4 F at 1.96–2.38 Å
   O: 2 to 3 Mn at 1.81–2.18 Å, 0 to 1 Mg at 1.96–2.08 Å
   F: 0 to 1 Mg at 1.98–2.07 Å, 2 to 3 Mn at 1.96–2.38 Å

E) P1, 214.7 Å³ per formula unit, energy above the lowest 84.7 kJ/mol; a = 5.084 Å, b = 5.590 Å, c = 7.716 Å, α = 85.8 °, β = 83.6 °, γ = 80.8 °
   Mg: 3 F at 1.96–2.02 Å, 3 O at 1.96–2.09 Å
   Mn: 3 to 4 O at 1.83–2.13 Å, 1 to 3 F at 1.98–2.58 Å
   O: 2 to 4 Mn at 1.83–2.13 Å, 0 to 1 Mg at 1.96–2.09 Å
   F: 0 to 1 Mg at 1.96–2.02 Å, 2 to 3 Mn at 1.98–2.58 Å

F) P1, 218.2 Å³ per formula unit, energy above the lowest 11.2 kJ/mol; a = 5.726 Å, b = 5.960 Å, c = 7.631 Å, α = 105.7 °, β = 98.8 °, γ = 114.1 °
   Mg: 3 F at 1.98–2.01 Å, 3 O at 2.00–2.03 Å
   Mn: 2 to 4 O at 1.82–2.02 Å, 1 to 4 F at 1.91–2.43 Å
   O: 2 to 3 Mn at 1.82–2.02 Å, 0 to 1 Mg at 2.00–2.03 Å
   F: 0 to 1 Mg at 1.98–2.01 Å, 2 to 3 Mn at 1.91–2.43 Å

---

Crystal structures (±0.07 eV per atom)

### MgMn6O7F5
Space group P1 (No. 1), 19 atoms in the conventional cell
Cell: a = 5.230 Å, b = 5.631 Å, c = 7.545 Å, α = 98.33 °, β = 90.48 °, γ = 95.23 °
Mg ×1 at 0.5015 0.4846 0.4918
Mn ×1 at 0.4975 0.4848 0.9860
Mn ×1 at 0.4693 0.0985 0.6731
Mn ×1 at 0.5368 0.8893 0.3290
Mn ×1 at 0.0262 0.6103 0.7167
Mn ×1 at 0.9899 0.5193 0.2035
Mn ×1 at 0.0079 0.0026 0.9925
O ×1 at 0.1820 0.9104 0.7873
O ×1 at 0.2059 0.2992 0.0563
O ×1 at 0.3618 0.4276 0.7481
O ×1 at 0.3748 0.1397 0.4422
O ×1 at 0.6350 0.8358 0.5582
O ×1 at 0.6176 0.5657 0.2391
O ×1 at 0.8315 0.6681 0.9311
F ×1 at 0.1601 0.6098 0.4604
F ×1 at 0.2713 0.8083 0.1336
F ×1 at 0.6795 0.1561 0.8968
F ×1 at 0.8091 0.3570 0.5914
F ×1 at 0.8284 0.0735 0.2129
Volume 218.9 Å³ per formula unit, formation energy −44.98 eV per formula unit

---

### MgN2O8
Space group P2_1/c (No. 14), 22 atoms in the conventional cell
Cell: a = 5.832 Å, b = 5.725 Å, c = 8.501 Å, β = 97.95 °
Mg ×2 at 0.0000 0.5000 0.0000
N ×4 at 0.7898 0.1547 0.7685
O ×4 at 0.9810 0.1650 0.7127
O ×4 at 0.6256 0.0453 0.7001
O ×4 at 0.7756 0.2565 0.8975
O ×4 at 0.7198 0.7559 0.0170
Volume 140.6 Å³ per formula unit, formation energy −3.04 eV per formula unit

---

### CeUC4
Space group Cmmm (No. 65), 12 atoms in the conventional cell
Cell: a = 5.042 Å, b = 5.896 Å, c = 5.872 Å
Ce ×2 at 0.5000 0.0000 0.0000
U ×2 at 0.5000 0.5000 0.5000
C ×4 at 0.5000 0.5000 0.8865
C ×4 at 0.5000 0.1118 0.5000
Volume 87.3 Å³ per formula unit, formation energy −1.53 eV per formula unit

---

### Li4Al3Ge3IO12
Space group P-43n (No. 218), 46 atoms in the conventional cell
Cell: a = 8.691 Å
Li ×8 at 0.6892 0.3108 0.3108
Al ×6 at 0.0000 0.7500 0.5000
Ge ×6 at 0.0000 0.5000 0.2500
I ×2 at 0.0000 0.0000 0.0000
O ×24 at 0.5926 0.8596 0.1395
Volume 328.2 Å³ per formula unit, formation energy −59.00 eV per formula unit

---

Crystal structures (±0.03 eV/atom)

### Mn6OF11
Space group P2 (No. 3), 36 atoms in the conventional cell
Cell: a = 4.939 Å, b = 5.719 Å, c = 15.844 Å, β = 91.14 °
Mn ×1; neighbours 2 O at 1.85 Å, 2 F at 1.98 Å
Mn ×2; neighbours 5 F at 2.06–2.17 Å, 1 O at 2.08 Å
Mn ×2; neighbours 6 F at 2.07–2.16 Å
Mn ×1; neighbours 6 F at 2.07–2.16 Å
Mn ×2; neighbours 6 F at 2.05–2.21 Å
Mn ×1; neighbours 2 O at 1.88 Å, 4 F at 1.93–2.14 Å
Mn ×2; neighbours 6 F at 2.08–2.18 Å
Mn ×1; neighbours 6 F at 2.07–2.15 Å
O ×2; neighbours 3 Mn at 1.85–2.08 Å
F ×2; neighbours 3 Mn at 2.07–2.15 Å
F ×2; neighbours 3 Mn at 2.08–2.18 Å
F ×2; neighbours 3 Mn at 2.05–2.17 Å
F ×2; neighbours 3 Mn at 2.08–2.16 Å
F ×2; neighbours 3 Mn at 2.07–2.16 Å
F ×2; neighbours 2 Mn at 1.93–2.08 Å
F ×2; neighbours 3 Mn at 2.08–2.16 Å
F ×2; neighbours 3 Mn at 2.08–2.16 Å
F ×2; neighbours 3 Mn at 2.07–2.15 Å
F ×2; neighbours 3 Mn at 1.98–2.21 Å
F ×2; neighbours 3 Mn at 2.06–2.14 Å
Volume 223.7 Å³ per formula unit, formation energy −2.854 eV/atom

### Mn3O2F4
Space group P1 (No. 1), 18 atoms in the conventional cell
Cell: a = 4.698 Å, b = 5.686 Å, c = 7.769 Å, α = 86.75 °, β = 89.62 °, γ = 87.79 °
Mn ×1; neighbours 2 O at 1.84 Å, 4 F at 2.00–2.19 Å
Mn ×1; neighbours 2 O at 1.84–1.88 Å, 4 F at 1.95–2.24 Å
Mn ×1; neighbours 2 O at 1.90–1.92 Å, 4 F at 1.93–2.14 Å
Mn ×1; neighbours 2 O at 2.04–2.07 Å, 4 F at 2.07–2.17 Å
Mn ×1; neighbours 4 F at 2.03–2.19 Å, 2 O at 2.20–2.23 Å
Mn ×1; neighbours 2 O at 1.85 Å, 4 F at 1.95–2.11 Å
O ×1; neighbours 3 Mn at 1.84–2.07 Å
O ×1; neighbours 3 Mn at 1.88–2.20 Å
O ×1; neighbours 3 Mn at 1.84–2.23 Å
O ×1; neighbours 3 Mn at 1.84–2.04 Å
F ×1; neighbours 3 Mn at 2.03–2.07 Å
F ×1; neighbours 3 Mn at 2.01–2.19 Å
F ×1; neighbours 3 Mn at 1.94–2.19 Å
F ×1; neighbours 3 Mn at 2.00–2.17 Å
F ×1; neighbours 3 Mn at 1.93–2.24 Å
F ×1; neighbours 3 Mn at 2.01–2.15 Å
F ×1; neighbours 3 Mn at 1.95–2.17 Å
F ×1; neighbours 3 Mn at 1.95–2.14 Å
Volume 103.5 Å³ per formula unit, formation energy −2.504 eV/atom

### Mn2O2F3
Space group Cc (No. 9), 28 atoms in the conventional cell
Cell: a = 9.639 Å, b = 4.937 Å, c = 6.797 Å, β = 109.12 °
Mn ×4; neighbours 3 O at 1.89–1.92 Å, 3 F at 1.95–2.09 Å
Mn ×4; neighbours 3 F at 1.80–1.88 Å, 3 O at 1.84–1.89 Å
O ×4; neighbours 3 Mn at 1.87–1.89 Å
O ×4; neighbours 3 Mn at 1.84–1.92 Å
F ×4; neighbours 2 Mn at 1.88–1.95 Å
F ×4; neighbours 2 Mn at 1.80–2.08 Å
F ×4; neighbours 2 Mn at 1.83–2.09 Å
Volume 76.4 Å³ per formula unit, formation energy −2.252 eV/atom

### Mn2O2F9
Space group C2/c (No. 15), 104 atoms in the conventional cell
Cell: a = 17.377 Å, b = 8.277 Å, c = 9.101 Å, β = 102.08 °
Mn ×8; neighbours 6 F at 1.74–1.89 Å
Mn ×8; neighbours 6 F at 1.73–1.90 Å
O ×8; neighbours 1 O at 1.12 Å
O ×8; neighbours 1 O at 1.12 Å
F ×8; neighbours 1 Mn at 1.75 Å
F ×8; neighbours 1 Mn at 1.73 Å
F ×8; neighbours 1 Mn at 1.74 Å
F ×8; neighbours 2 Mn at 1.88–1.90 Å
F ×8; neighbours 2 Mn at 1.89 Å
F ×8; neighbours 1 Mn at 1.74 Å
F ×8; neighbours 1 Mn at 1.74 Å
F ×8; neighbours 1 Mn at 1.73 Å
F ×8; neighbours 2 Mn at 1.89 Å
Volume 160.0 Å³ per formula unit, formation energy −1.825 eV/atom

### Mn4O7F
Space group Pc (No. 7), 24 atoms in the conventional cell
Cell: a = 4.833 Å, b = 8.727 Å, c = 5.371 Å, β = 90.75 °
Mn ×2; neighbours 5 O at 1.89–1.97 Å, 1 F at 2.13 Å
Mn ×2; neighbours 5 O at 1.78–2.00 Å, 1 F at 1.97 Å
Mn ×2; neighbours 6 O at 1.86–1.93 Å, 1 Mn at 2.79 Å
Mn ×2; neighbours 5 O at 1.82–1.93 Å, 1 F at 1.95 Å, 1 Mn at 2.79 Å
O ×2; neighbours 3 Mn at 1.89–1.95 Å
O ×2; neighbours 3 Mn at 1.78–1.97 Å
O ×2; neighbours 3 Mn at 1.89–1.92 Å
O ×2; neighbours 3 Mn at 1.89–2.00 Å
O ×2; neighbours 3 Mn at 1.86–1.90 Å
O ×2; neighbours 3 Mn at 1.88–1.93 Å
O ×2; neighbours 3 Mn at 1.82–1.93 Å
F ×2; neighbours 3 Mn at 1.95–2.13 Å
Volume 113.3 Å³ per formula unit, formation energy −1.922 eV/atom

### Mn3O4F2
Space group P1 (No. 1), 18 atoms in the conventional cell
Cell: a = 4.582 Å, b = 5.382 Å, c = 7.569 Å, α = 84.52 °, β = 85.49 °, γ = 86.08 °
Mn ×1; neighbours 5 O at 1.90–2.14 Å, 1 F at 2.21 Å
Mn ×1; neighbours 4 O at 1.91–1.93 Å, 2 F at 2.10–2.16 Å
Mn ×1; neighbours 5 O at 1.87–1.90 Å, 1 F at 2.07 Å
Mn ×1; neighbours 3 O at 1.85–2.06 Å, 3 F at 1.93–2.08 Å
Mn ×1; neighbours 4 O at 1.76–1.88 Å, 2 F at 1.97–2.01 Å
Mn ×1; neighbours 3 O at 1.87–1.89 Å, 3 F at 1.93–2.15 Å
O ×1; neighbours 3 Mn at 1.83–2.06 Å
O ×1; neighbours 3 Mn at 1.76–2.14 Å
O ×1; neighbours 3 Mn at 1.87–1.92 Å
O ×1; neighbours 3 Mn at 1.85–1.93 Å
O ×1; neighbours 3 Mn at 1.88–1.93 Å
O ×1; neighbours 3 Mn at 1.87–1.93 Å
O ×1; neighbours 3 Mn at 1.88–1.93 Å
O ×1; neighbours 3 Mn at 1.87–1.91 Å
F ×1; neighbours 3 Mn at 1.93–2.10 Å
F ×1; neighbours 3 Mn at 1.96–2.16 Å
F ×1; neighbours 3 Mn at 2.01–2.15 Å
F ×1; neighbours 3 Mn at 1.93–2.21 Å
Volume 92.4 Å³ per formula unit, formation energy −2.152 eV/atom

---

Polymorphs of Li4MnF7 (±8 kJ/mol)

A) P-1, 129.6 Å³ per formula unit, relative energy 18.6 kJ/mol
   Li: 4 to 5 F at 1.76–2.24 Å
   Mn: 6 F at 1.85–2.16 Å
   F: 0 to 1 Mn at 1.85–2.16 Å, 2 to 3 Li at 1.76–2.24 Å

B) I-4m2, 139.8 Å³ per formula unit, relative energy 16.5 kJ/mol
   Li: 4 F at 1.77–1.89 Å
   Mn: 6 F at 1.87–2.09 Å
   F: 2 to 4 Li at 1.77–1.89 Å, 0 to 1 Mn at 1.87–2.09 Å

C) P-1, 114.2 Å³ per formula unit, relative energy 0.0 kJ/mol
   Li: 5 to 6 F at 1.86–2.27 Å
   Mn: 6 F at 1.82–2.08 Å
   F: 2 to 5 Li at 1.86–2.27 Å, 0 to 2 Mn at 1.82–2.08 Å